# Crystal structures (computed, from a machine-learned potential, ±0.05 eV per atom)

K4MgCu2Nb2S8
Space group P1 (No. 1), 17 atoms in the conventional cell
Cell: a = 5.575 Å, b = 7.129 Å, c = 11.974 Å, α = 102.00 °, β = 97.02 °, γ = 112.07 °
K ×1 at 0.9600 0.7021 0.8980; neighbours 8 S at 3.34–3.66 Å
K ×1 at 0.3249 0.5679 0.6286; neighbours 8 S at 3.29–3.57 Å
K ×1 at 0.0631 0.3064 0.1072; neighbours 8 S at 3.31–3.53 Å
K ×1 at 0.6943 0.4372 0.3702; neighbours 8 S at 3.26–3.53 Å
Mg ×1 at 0.7568 0.9990 0.4927; neighbours 4 S at 2.43 Å
Nb ×1 at 0.1361 0.8791 0.2534; neighbours 4 S at 2.30–2.40 Å
Nb ×1 at 0.8912 0.1332 0.7601; neighbours 4 S at 2.28–2.42 Å
Cu ×1 at 0.6287 0.8719 0.2386; neighbours 4 S at 2.30–2.41 Å
Cu ×1 at 0.3790 0.1211 0.7359; neighbours 4 S at 2.36–2.39 Å
S ×1 at 0.4141 0.0280 0.1390; neighbours 1 Nb at 2.30 Å, 1 Cu at 2.30 Å, 4 K at 3.28–3.53 Å
S ×1 at 0.3514 0.7194 0.3641; neighbours 1 Nb at 2.40 Å, 1 Cu at 2.41 Å, 1 Mg at 2.44 Å, 4 K at 3.26–3.55 Å
S ×1 at 0.9598 0.8605 0.6276; neighbours 1 Cu at 2.36 Å, 1 Nb at 2.42 Å, 1 Mg at 2.43 Å, 4 K at 3.37–3.64 Å
S ×1 at 0.2977 0.3882 0.8607; neighbours 1 Nb at 2.28 Å, 1 Cu at 2.39 Å, 4 K at 3.29–3.44 Å
S ×1 at 0.5860 0.9792 0.8612; neighbours 1 Nb at 2.28 Å, 1 Cu at 2.39 Å, 4 K at 3.30–3.44 Å
S ×1 at 0.6887 0.2724 0.6268; neighbours 1 Cu at 2.36 Å, 1 Nb at 2.42 Å, 1 Mg at 2.43 Å, 4 K at 3.37–3.66 Å
S ×1 at 0.0321 0.1495 0.3635; neighbours 1 Nb at 2.40 Å, 1 Cu at 2.41 Å, 1 Mg at 2.44 Å, 4 K at 3.26–3.57 Å
S ×1 at 0.7434 0.6164 0.1392; neighbours 1 Nb at 2.30 Å, 1 Cu at 2.30 Å, 4 K at 3.28–3.52 Å
Volume 420.7 Å³ per formula unit, formation energy −18.72 eV per formula unit

Ir2Ge3Te3
Space group C2/m (No. 12), 32 atoms in the conventional cell
Cell: a = 12.682 Å, b = 8.876 Å, c = 8.914 Å, β = 134.19 °
Ge ×8 at 0.1473 0.6427 0.6466; neighbours 2 Ge at 2.53–2.68 Å, 2 Ir at 2.59–2.61 Å
Ge ×4 at 0.6593 0.5000 0.4851; neighbours 2 Ir at 2.46 Å, 2 Te at 2.75–2.84 Å
Te ×4 at 0.6424 0.5000 0.7862; neighbours 2 Ir at 2.61 Å, 2 Ge at 2.75–2.84 Å
Te ×8 at 0.9981 0.6742 0.8397; neighbours 2 Ir at 2.50–2.52 Å, 2 Te at 2.82–3.09 Å
Ir ×4 at 0.2500 0.7500 0.5000; neighbours 4 Ge at 2.46–2.59 Å, 2 Te at 2.50 Å
Ir ×4 at 0.2500 0.7500 0.0000; neighbours 4 Te at 2.52–2.61 Å, 2 Ge at 2.61 Å
Volume 179.9 Å³ per formula unit, formation energy −1.03 eV per formula unit

Na3AlS3
Space group P2_1/c (No. 14), 56 atoms in the conventional cell
Cell: a = 13.558 Å, b = 11.992 Å, c = 7.572 Å, β = 98.92 °
Na ×4 at 0.3066 0.0180 0.4173; neighbours 5 S at 2.78–3.50 Å
Na ×4 at 0.5134 0.2467 0.5030; neighbours 6 S at 2.73–3.52 Å
Na ×4 at 0.2588 0.1939 0.9635; neighbours 5 S at 2.76–3.11 Å
Na ×4 at 0.0261 0.2625 0.5809; neighbours 5 S at 2.74–3.14 Å
Na ×4 at 0.8648 0.0878 0.3897; neighbours 6 S at 2.77–3.39 Å
Na ×4 at 0.7432 0.1733 0.9954; neighbours 6 S at 2.80–3.23 Å
Al ×4 at 0.5733 0.9932 0.1749; neighbours 4 S at 2.20–2.30 Å
Al ×4 at 0.0657 0.9783 0.1803; neighbours 4 S at 2.19–2.30 Å
S ×4 at 0.3532 0.6411 0.1900; neighbours 1 Al at 2.21 Å, 6 Na at 2.80–3.03 Å
S ×4 at 0.6231 0.8325 0.2986; neighbours 1 Al at 2.20 Å, 5 Na at 2.73–2.90 Å
S ×4 at 0.8869 0.6099 0.1202; neighbours 1 Al at 2.21 Å, 6 Na at 2.76–3.39 Å
S ×4 at 0.5974 0.9966 0.8813; neighbours 2 Al at 2.29 Å, 5 Na at 2.78–3.52 Å
S ×4 at 0.8706 0.1852 0.7381; neighbours 1 Al at 2.19 Å, 7 Na at 2.74–3.50 Å
S ×4 at 0.8960 0.9675 0.0907; neighbours 2 Al at 2.29 Å, 4 Na at 2.77–3.23 Å
Volume 152.0 Å³ per formula unit, formation energy −10.00 eV per formula unit

Pr6Fe13Sn
Space group I4/mcm (No. 140), 80 atoms in the conventional cell
Cell: a = 8.054 Å, c = 23.285 Å
Pr ×8 at 0.5000 0.5000 0.1069; neighbours 12 Fe at 3.05–3.25 Å, 1 Sn at 3.33 Å, 5 Pr at 3.55–4.98 Å
Pr ×16 at 0.6635 0.1635 0.3129; neighbours 4 Fe at 2.98–3.33 Å, 2 Sn at 3.35 Å, 10 Pr at 3.53–4.26 Å
Fe ×4 at 0.0000 0.5000 0.0000; neighbours 12 Fe at 2.41–2.55 Å
Fe ×16 at 0.7085 0.5667 0.0000; neighbours 11 Fe at 2.41–3.53 Å, 2 Pr at 3.05 Å
Fe ×16 at 0.6781 0.1781 0.4409; neighbours 9 Fe at 2.45–2.75 Å, 3 Pr at 2.98–3.16 Å
Fe ×16 at 0.8858 0.3858 0.4058; neighbours 7 Fe at 2.50–2.65 Å, 5 Pr at 3.14–3.33 Å
Sn ×4 at 0.0000 0.0000 0.2500; neighbours 10 Pr at 3.33–3.35 Å
Volume 377.6 Å³ per formula unit, formation energy −2.08 eV per formula unit

* * *

# Crystal structures (±0.07 eV per atom)

### AcAu2Hg
Space group Fm-3m (No. 225), 16 atoms in the conventional cell
Cell: a = 7.263 Å
Ac ×4; neighbours 8 Au at 3.14 Å, 6 Hg at 3.63 Å, 12 Ac at 5.14 Å
Hg ×4; neighbours 8 Au at 3.14 Å, 6 Ac at 3.63 Å
Au ×8; neighbours 4 Hg at 3.14 Å, 4 Ac at 3.14 Å
Volume 95.8 Å³ per formula unit, formation energy -2.20 eV per formula unit

### Na3B7O12
Space group P-1 (No. 2), 44 atoms in the conventional cell
Cell: a = 6.619 Å, b = 8.198 Å, c = 8.810 Å, α = 95.80 °, β = 100.55 °, γ = 99.59 °
Na ×2; neighbours 6 O at 2.22–3.01 Å
Na ×2; neighbours 7 O at 2.29–2.98 Å
Na ×2; neighbours 6 O at 2.26–2.52 Å
B ×2; neighbours 3 O at 1.37 Å
B ×2; neighbours 3 O at 1.36–1.38 Å
B ×2; neighbours 4 O at 1.46–1.48 Å
B ×2; neighbours 3 O at 1.35–1.40 Å
B ×2; neighbours 4 O at 1.43–1.50 Å
B ×2; neighbours 3 O at 1.35–1.38 Å
B ×2; neighbours 4 O at 1.44–1.48 Å
O ×2; neighbours 2 B at 1.36–1.46 Å, 1 Na at 2.35 Å
O ×2; neighbours 2 B at 1.37–1.50 Å, 2 Na at 2.32–2.54 Å
O ×2; neighbours 2 B at 1.36–1.45 Å, 1 Na at 2.26 Å
O ×2; neighbours 2 B at 1.38–1.49 Å, 2 Na at 2.37–2.52 Å
O ×2; neighbours 2 B at 1.35–1.48 Å, 2 Na at 2.29–3.01 Å
O ×2; neighbours 2 B at 1.38–1.49 Å, 2 Na at 2.29–2.39 Å
O ×2; neighbours 2 B at 1.43 Å, 2 Na at 2.22–2.98 Å
O ×2; neighbours 2 B at 1.35–1.47 Å, 1 Na at 2.33 Å
O ×2; neighbours 2 B at 1.37–1.48 Å, 1 Na at 2.29 Å
O ×2; neighbours 2 B at 1.37–1.47 Å, 2 Na at 2.36–2.69 Å
O ×2; neighbours 2 B at 1.37–1.48 Å, 2 Na at 2.30–2.47 Å
O ×2; neighbours 2 B at 1.38–1.40 Å, 1 Na at 2.84 Å
Volume 229.6 Å³ per formula unit, formation energy -58.87 eV per formula unit

### LuFeAl
Space group Amm2 (No. 38), 24 atoms in the conventional cell
Cell: a = 8.594 Å, b = 5.315 Å, c = 9.082 Å
Lu ×4; neighbours 5 Fe at 2.98–3.15 Å, 7 Al at 3.09–3.15 Å, 4 Lu at 3.24–3.37 Å
Lu ×4; neighbours 5 Al at 3.00–3.16 Å, 7 Fe at 3.03–3.15 Å, 4 Lu at 3.04–3.24 Å
Al ×4; neighbours 4 Fe at 2.59–2.70 Å, 2 Al at 2.77 Å, 6 Lu at 3.00–3.14 Å
Al ×4; neighbours 2 Fe at 2.59–2.67 Å, 4 Al at 2.62–2.77 Å, 6 Lu at 3.10–3.16 Å
Fe ×2; neighbours 6 Al at 2.59–2.70 Å, 6 Lu at 3.15 Å
Fe ×4; neighbours 4 Fe at 2.48–2.84 Å, 2 Al at 2.59 Å, 6 Lu at 2.98–3.05 Å
Fe ×2; neighbours 4 Fe at 2.51–2.76 Å, 2 Al at 2.59 Å, 6 Lu at 3.00–3.06 Å
Volume 51.8 Å³ per formula unit, formation energy -1.04 eV per formula unit

### CH3O3
Space group P2_1/c (No. 14), 28 atoms in the conventional cell
Cell: a = 5.237 Å, b = 4.846 Å, c = 9.782 Å, β = 100.31 °
H ×4; neighbours 1 O at 1.01 Å
H ×4; neighbours 1 O at 0.97 Å
H ×4; neighbours 1 O at 0.97 Å
C ×4; neighbours 2 O at 1.22–1.30 Å, 1 C at 1.53 Å
O ×4; neighbours 1 H at 1.01 Å, 1 C at 1.30 Å
O ×4; neighbours 1 C at 1.22 Å
O ×4; neighbours 2 H at 0.97 Å
Volume 61.1 Å³ per formula unit, formation energy -7.89 eV per formula unit

### Mg2Ce
Space group P-62m (No. 189), 6 atoms in the conventional cell
Cell: a = 5.968 Å, c = 5.286 Å
Ce ×2; neighbours 9 Mg at 3.36–3.45 Å, 3 Ce at 3.45 Å
Mg ×3; neighbours 4 Mg at 3.15–3.21 Å, 4 Ce at 3.36 Å
Mg ×1; neighbours 6 Mg at 3.21 Å, 6 Ce at 3.45 Å
Volume 81.5 Å³ per formula unit, formation energy 0.02 eV per formula unit
Same arrangement of atoms: Mg2Y, Mg2La

### Li2CuFe3O8
Space group P1 (No. 1), 14 atoms in the conventional cell
Cell: a = 5.598 Å, b = 5.632 Å, c = 5.709 Å, α = 117.87 °, β = 116.82 °, γ = 93.77 °
Li ×1; neighbours 4 O at 1.91–1.98 Å
Li ×1; neighbours 6 O at 1.96–2.10 Å
Fe ×1; neighbours 6 O at 1.84–1.93 Å
Fe ×1; neighbours 6 O at 1.85–1.94 Å
Fe ×1; neighbours 6 O at 1.84–2.11 Å
Cu ×1; neighbours 4 O at 1.88–1.96 Å
O ×1; neighbours 3 Fe at 1.88–2.11 Å, 1 Li at 1.98 Å
O ×1; neighbours 2 Fe at 1.84–1.86 Å, 2 Li at 1.94–2.10 Å
O ×1; neighbours 2 Fe at 1.85 Å, 2 Li at 1.91–1.96 Å
O ×1; neighbours 2 Fe at 1.84 Å, 2 Li at 1.91–2.05 Å
O ×1; neighbours 2 Fe at 1.88 Å, 1 Cu at 1.93 Å, 1 Li at 2.03 Å
O ×1; neighbours 1 Cu at 1.88 Å, 2 Fe at 1.90 Å, 1 Li at 1.99 Å
O ×1; neighbours 2 Fe at 1.89 Å, 1 Cu at 1.96 Å, 1 Li at 2.07 Å
O ×1; neighbours 3 Fe at 1.93–2.10 Å, 1 Cu at 1.95 Å
Volume 133.0 Å³ per formula unit, formation energy -20.19 eV per formula unit

### NiFe3Sb2P6O24
Space group R3 (No. 146), 108 atoms in the conventional cell
Cell: a = 8.561 Å, c = 21.255 Å
Fe ×3; neighbours 6 O at 1.93–2.10 Å
Fe ×3; neighbours 6 O at 1.86–2.09 Å
Fe ×3; neighbours 6 O at 1.93–2.05 Å
Ni ×3; neighbours 6 O at 1.97–2.12 Å
Sb ×3; neighbours 6 O at 2.11–2.29 Å
Sb ×3; neighbours 3 O at 2.14 Å
P ×9; neighbours 4 O at 1.49–1.58 Å
P ×9; neighbours 4 O at 1.51–1.57 Å
O ×9; neighbours 1 P at 1.51 Å, 1 Fe at 1.86 Å
O ×9; neighbours 1 P at 1.57 Å, 1 Fe at 2.10 Å, 1 Sb at 2.29 Å
O ×9; neighbours 1 P at 1.49 Å, 1 Ni at 1.97 Å
O ×9; neighbours 1 P at 1.58 Å, 1 Fe at 2.09 Å, 1 Sb at 2.14 Å
O ×9; neighbours 1 P at 1.51 Å, 1 Fe at 1.93 Å
O ×9; neighbours 1 P at 1.57 Å, 1 Sb at 2.11 Å, 1 Ni at 2.12 Å
O ×9; neighbours 1 P at 1.53 Å, 1 Fe at 2.05 Å
O ×9; neighbours 1 P at 1.50 Å, 1 Fe at 1.93 Å
Volume 449.8 Å³ per formula unit, formation energy -74.30 eV per formula unit

### ZnW4O8
Space group P1 (No. 1), 13 atoms in the conventional cell
Cell: a = 5.717 Å, b = 5.724 Å, c = 6.165 Å, α = 64.08 °, β = 63.77 °, γ = 60.08 °
Zn ×1; neighbours 6 O at 2.10–2.30 Å
W ×1; neighbours 6 O at 2.03–2.10 Å, 4 W at 2.50–2.88 Å
W ×1; neighbours 6 O at 2.02–2.14 Å, 4 W at 2.53–2.88 Å
W ×1; neighbours 6 O at 2.05–2.11 Å, 3 W at 2.50–2.72 Å
W ×1; neighbours 6 O at 2.10–2.14 Å, 3 W at 2.50–2.72 Å
O ×1; neighbours 3 W at 2.06–2.12 Å, 1 Zn at 2.14 Å
O ×1; neighbours 3 W at 2.02–2.13 Å, 1 Zn at 2.30 Å
O ×1; neighbours 3 W at 2.08–2.14 Å, 1 Zn at 2.10 Å
O ×1; neighbours 3 W at 2.10–2.14 Å, 1 Zn at 2.11 Å
O ×1; neighbours 3 W at 2.05–2.07 Å
O ×1; neighbours 3 W at 2.02–2.10 Å
O ×1; neighbours 3 W at 2.05–2.10 Å, 1 Zn at 2.17 Å
O ×1; neighbours 3 W at 2.09–2.14 Å, 1 Zn at 2.14 Å
Volume 150.6 Å³ per formula unit, formation energy -22.67 eV per formula unit